Relaxed crystal structures (computed, ±0.03 eV per atom)

V3O5F
Space group P-1 (No. 2), 18 atoms in the conventional cell
Cell: a = 4.537 Å, b = 5.396 Å, c = 7.444 Å, α = 85.45 °, β = 88.04 °, γ = 87.55 °
V ×1 at 0.5000 0.5000 0.5000; neighbours 4 O at 1.93–1.96 Å, 2 F at 2.00 Å
V ×2 at 0.4656 0.1405 0.8213; neighbours 6 O at 1.73–2.14 Å
V ×1 at 0.0000 0.0000 0.5000; neighbours 4 O at 1.90–2.02 Å, 2 F at 1.99 Å
V ×2 at 0.9939 0.3600 0.1353; neighbours 5 O at 1.82–2.12 Å, 1 F at 2.14 Å, 1 V at 2.42 Å
O ×2 at 0.8012 0.0370 0.2604; neighbours 3 V at 1.73–2.12 Å
O ×2 at 0.7860 0.3628 0.9298; neighbours 3 V at 1.82–2.14 Å
O ×2 at 0.7040 0.8658 0.9286; neighbours 3 V at 1.87–1.99 Å
O ×2 at 0.6915 0.1976 0.6019; neighbours 3 V at 1.90–1.93 Å
O ×2 at 0.7148 0.5298 0.2669; neighbours 3 V at 1.83–2.00 Å
F ×2 at 0.8053 0.6962 0.6077; neighbours 3 V at 1.99–2.14 Å
Volume 90.7 Å³ per formula unit, formation energy -23.37 eV per formula unit

Pd2NdO4
Space group I4_1/a (No. 88), 28 atoms in the conventional cell, origin choice 2
Cell: a = 5.801 Å, c = 10.096 Å
Nd ×4 at 0.5000 0.2500 0.8750; neighbours 8 O at 2.39–2.47 Å
Pd ×8 at 0.7500 0.2500 0.2500; neighbours 4 O at 1.99 Å
O ×16 at 0.3025 0.1002 0.0738; neighbours 2 Pd at 1.99 Å, 2 Nd at 2.39–2.47 Å
Volume 84.9 Å³ per formula unit, formation energy -12.41 eV per formula unit
Same arrangement of atoms: Ni2YO4, Pd2US4, YMn2O4, CdCu2O4